## Crystal structure (computed, ±0.03 eV/atom)

CaCoBiO5
Space group P2_1/c (No. 14), 32 atoms in the conventional cell
Cell: a = 5.793 Å, b = 10.339 Å, c = 8.347 Å, β = 107.05 °
Ca ×4 at 0.0307 0.0978 0.6813; neighbours 6 O at 2.23–2.54 Å
Co ×4 at 0.6166 0.3823 0.4439; neighbours 5 O at 1.83–2.37 Å
Bi ×4 at 0.5101 0.8987 0.6539; neighbours 6 O at 2.04–2.16 Å
O ×4 at 0.3434 0.9450 0.8441; neighbours 2 Co at 1.83–2.37 Å, 1 Bi at 2.14 Å, 1 Ca at 2.49 Å
O ×4 at 0.7621 0.0211 0.8125; neighbours 1 Co at 1.86 Å, 1 Bi at 2.09 Å, 1 Ca at 2.29 Å
O ×4 at 0.6605 0.7817 0.1735; neighbours 1 Co at 1.92 Å, 1 Bi at 2.04 Å, 1 Ca at 2.23 Å
O ×4 at 0.2854 0.4553 0.0138; neighbours 2 Bi at 2.11–2.16 Å, 2 Ca at 2.38–2.54 Å
O ×4 at 0.2184 0.7212 0.0283; neighbours 1 Co at 1.90 Å, 1 Bi at 2.11 Å, 1 Ca at 2.30 Å
Volume 119.5 Å³ per formula unit, formation energy -1.538 eV/atom